Relaxed crystal structure (calculated, from a machine-learned potential, ±0.7 kcal/mol per atom)

Mn2O3F
Space group C2/m (No. 12), 48 atoms in the conventional cell
Cell: a = 8.594 Å, b = 6.524 Å, c = 8.573 Å, β = 94.25 °
Mn ×4 at 0.6384 0.5000 0.6416
Mn ×2 at 0.0000 0.5000 0.5000
Mn ×4 at 0.7458 0.5000 0.2622
Mn ×2 at 0.5000 0.5000 0.0000
Mn ×4 at 0.1079 0.5000 0.1306
O ×8 at 0.2442 0.3163 0.2443
O ×4 at 0.5267 0.5000 0.2219
O ×4 at 0.7771 0.5000 0.4828
O ×4 at 0.0339 0.5000 0.7205
O ×4 at 0.0000 0.6932 0.0000
F ×4 at 0.0000 0.1795 0.5000
F ×4 at 0.2600 0.5000 0.9697
Volume 59.9 Å³ per formula unit, formation energy -284 kcal/mol